Relaxed crystal structure (computed, ±0.03 eV per atom)

### Co3Mn2Fe3O16
Space group Cm (No. 8), 48 atoms in the conventional cell
Cell: a = 9.608 Å, b = 5.565 Å, c = 8.582 Å, β = 90.12 °
Mn ×2 at 0.1628 0.5000 0.5159; neighbours 6 O at 1.87–1.92 Å
Mn ×2 at 0.8309 0.5000 0.0120; neighbours 6 O at 1.86–1.92 Å
Fe ×2 at 0.3346 0.5000 0.7887; neighbours 6 O at 1.83–1.88 Å
Fe ×4 at 0.9169 0.7499 0.2888; neighbours 6 O at 1.84–1.89 Å
Co ×4 at 0.0852 0.7485 0.7908; neighbours 6 O at 1.84–1.89 Å
Co ×2 at 0.6684 0.5000 0.2893; neighbours 6 O at 1.87 Å
O ×4 at 0.0799 0.7519 0.4008; neighbours 1 Fe at 1.84 Å, 1 Co at 1.88 Å, 1 Mn at 1.89 Å
O ×2 at 0.0190 0.5000 0.6630; neighbours 1 Mn at 1.87 Å, 2 Co at 1.88 Å
O ×2 at 0.1714 0.5000 0.9014; neighbours 1 Fe at 1.84 Å, 2 Co at 1.87 Å
O ×2 at 0.4988 0.5000 0.6803; neighbours 1 Fe at 1.83 Å, 2 Co at 1.88 Å
O ×2 at 0.4993 0.5000 0.1783; neighbours 2 Fe at 1.86 Å, 1 Co at 1.88 Å
O ×4 at 0.2417 0.7215 0.6594; neighbours 1 Fe at 1.88 Å, 1 Co at 1.89 Å, 1 Mn at 1.90 Å
O ×2 at 0.6654 0.5000 0.8985; neighbours 2 Co at 1.84 Å, 1 Mn at 1.86 Å
O ×2 at 0.3323 0.5000 0.3983; neighbours 2 Fe at 1.87 Å, 1 Mn at 1.92 Å
O ×4 at 0.7602 0.7223 0.1599; neighbours 1 Fe at 1.87 Å, 1 Co at 1.88 Å, 1 Mn at 1.90 Å
O ×2 at 0.8359 0.5000 0.4009; neighbours 2 Fe at 1.86 Å, 1 Co at 1.87 Å
O ×4 at 0.9164 0.7513 0.9000; neighbours 1 Fe at 1.86 Å, 1 Co at 1.88 Å, 1 Mn at 1.89 Å
O ×2 at 0.9823 0.5000 0.1584; neighbours 2 Fe at 1.89 Å, 1 Mn at 1.92 Å
Volume 229.4 Å³ per formula unit, formation energy -30.14 eV per formula unit